# Crystal structure (calculated, from a machine-learned potential, ±6 kJ/mol per atom)

### Y3Th
Space group P6_3/mmc (No. 194), 8 atoms in the conventional cell
Cell: a = 7.248 Å, c = 5.769 Å
Y ×6 at 0.1676 0.3353 0.2500
Th ×2 at 0.3333 0.6667 0.7500
Volume 131.2 Å³ per formula unit, formation energy 13 kJ/mol